Lowest-energy products of mixtures of solids, 0 K (computed)

2 Fe2O3 + 3 Mn → 2 Fe + 2 MnO + MnFe2O4
Formation energies (eV): Fe2O3 −8.6051; Mn 0.0000; Fe 0.0000; MnO −4.0835; MnFe2O4 −12.9375.
ΔE = 2×(0.0000) + 2×(−4.0835) + 1×(−12.9375) − 2×(−8.6051) − 3×(0.0000) ≈ −3.89 ± 0.3 eV

NdCl3 + DyCl3: no products of lower energy found

2 BBr3 + 3 Cd → 2 B + 3 CdBr2
Formation energies (eV): BBr3 −2.419; Cd 0.000; B 0.000; CdBr2 −3.164.
ΔE = 2×(0.000) + 3×(−3.164) − 2×(−2.419) − 3×(0.000) ≈ −4.65 ± 0.2 eV

BaSe + Li2Se: no products of lower energy found

TiBr4 + ScBr3: no products of lower energy found

TmI3 + Fe: no products of lower energy found

---

Fe2O3 + Tl: no products of lower energy found
CaF2 + Ga: no products of lower energy found